# CoSc7E12 in R-3 (No. 148): E = Cl, Br and I (computed, ±0.03 eV/atom)

compound: CoSc7Cl12, CoSc7Br12, CoSc7I12
a (Å): 13.126, 13.737, 14.712
c (Å): 9.153, 9.530, 10.119
volume per formula unit (Å³): 455.3, 519.2, 632.2
E–Sc distance (Å): 2.49, 2.65, 2.87
formation energy (eV/atom): −2.052, −1.676, −1.251


# ASe2 in Pa-3 (No. 205): A = Fe, Co, Ni and Cu (±3 kJ/mol per atom)

compound	a (Å)	formation energy from the elements (kJ/mol)
FeSe2	5.742	-121
CoSe2	5.843	-119
NiSe2	5.936	-105
CuSe2	6.083	-49


# ASi in P2_13 (No. 198): A = Cr, Mn, Fe, Co and Ni (±5 kJ/mol per atom)

compound  a (Å)  volume per formula unit (Å³)  formation energy (kJ/mol)
CrSi      4.602  24.4                          -46
MnSi      4.524  23.1                          -73
FeSi      4.446  22.0                          -75
CoSi      4.416  21.5                          -104
NiSi      4.488  22.6                          -71